Crystal structure (computed, from a machine-learned potential, ±3 kJ/mol per atom)

Eu2PBr
Space group R-3m (No. 166), 12 atoms in the conventional cell
Cell: a = 4.349 Å, c = 21.752 Å
Eu ×6 at 0.6667 0.3333 0.5711; neighbours 3 P at 2.95 Å, 3 Br at 3.26 Å
P ×3 at 0.0000 0.0000 0.5000; neighbours 6 Eu at 2.95 Å
Br ×3 at 0.6667 0.3333 0.3333; neighbours 6 Eu at 3.26 Å
Volume 118.8 Å³ per formula unit, formation energy −699 kJ/mol
Same arrangement of atoms: LiZnO2, NaSbTe2, CaRuN2, LaGdN2